Crystal structures (calculated, ±0.03 eV per atom)

V2Re2O11
Space group P1 (No. 1), 30 atoms in the conventional cell
Cell: a = 5.769 Å, b = 8.088 Å, c = 10.186 Å, α = 98.92 °, β = 91.30 °, γ = 108.74 °
V ×1; neighbours 5 O at 1.60–2.00 Å
V ×1; neighbours 6 O at 1.57–2.72 Å
V ×1; neighbours 5 O at 1.58–2.08 Å
V ×1; neighbours 5 O at 1.60–2.02 Å
Re ×1; neighbours 5 O at 1.68–2.44 Å
Re ×1; neighbours 5 O at 1.70–2.22 Å
Re ×1; neighbours 5 O at 1.69–2.40 Å
Re ×1; neighbours 5 O at 1.70–1.94 Å
O ×1; neighbours 1 V at 1.58 Å
O ×1; neighbours 2 Re at 1.75–2.44 Å, 1 V at 2.72 Å
O ×1; neighbours 1 Re at 1.76 Å, 1 V at 2.03 Å
O ×1; neighbours 1 Re at 1.75 Å, 1 V at 2.00 Å
O ×1; neighbours 1 V at 1.60 Å
O ×1; neighbours 1 Re at 1.76 Å, 1 V at 1.98 Å
O ×1; neighbours 1 Re at 1.77 Å, 1 V at 2.08 Å
O ×1; neighbours 1 Re at 1.70 Å
O ×1; neighbours 1 V at 1.60 Å, 1 Re at 2.40 Å
O ×1; neighbours 1 Re at 1.70 Å
O ×1; neighbours 1 Re at 1.77 Å, 1 V at 2.02 Å
O ×1; neighbours 1 V at 1.57 Å
O ×1; neighbours 2 V at 1.91–1.93 Å, 1 Re at 1.94 Å
O ×1; neighbours 1 Re at 1.76 Å, 1 V at 1.98 Å
O ×1; neighbours 1 Re at 1.75 Å, 1 V at 2.00 Å
O ×1; neighbours 2 V at 1.89–1.94 Å, 1 Re at 2.22 Å
O ×1; neighbours 1 Re at 1.85 Å, 2 V at 2.02–2.18 Å
O ×1; neighbours 1 Re at 1.84 Å, 1 V at 1.95 Å
O ×1; neighbours 1 Re at 1.80 Å, 1 V at 1.97 Å
O ×1; neighbours 1 Re at 1.75 Å, 1 V at 1.99 Å
O ×1; neighbours 1 Re at 1.69 Å
O ×1; neighbours 1 Re at 1.68 Å
Volume 221.6 Å³ per formula unit, formation energy -26.84 eV per formula unit

---

V2Re2O11
Space group P2_1 (No. 4), 30 atoms in the conventional cell
Cell: a = 6.774 Å, b = 8.442 Å, c = 7.571 Å, β = 112.09 °
V ×2; neighbours 4 O at 1.72–1.74 Å
V ×2; neighbours 5 O at 1.67–2.01 Å
Re ×2; neighbours 4 O at 1.69–1.76 Å
Re ×2; neighbours 6 O at 1.67–2.19 Å
O ×2; neighbours 2 V at 1.72–1.83 Å
O ×2; neighbours 1 Re at 1.67 Å
O ×2; neighbours 1 Re at 1.76 Å, 1 V at 1.96 Å
O ×2; neighbours 1 Re at 1.71 Å
O ×2; neighbours 1 V at 1.73 Å, 1 Re at 1.95 Å
O ×2; neighbours 1 Re at 1.76 Å, 1 V at 2.01 Å
O ×2; neighbours 1 V at 1.77 Å, 1 Re at 1.86 Å
O ×2; neighbours 1 V at 1.67 Å, 1 Re at 2.19 Å
O ×2; neighbours 1 V at 1.72 Å, 1 Re at 2.07 Å
O ×2; neighbours 1 V at 1.74 Å, 1 Re at 1.94 Å
O ×2; neighbours 1 Re at 1.69 Å
Volume 200.6 Å³ per formula unit, formation energy -27.22 eV per formula unit

---

W2ReO8
Space group P-1 (No. 2), 11 atoms in the conventional cell
Cell: a = 4.900 Å, b = 5.520 Å, c = 5.790 Å, α = 110.13 °, β = 90.08 °, γ = 115.44 °
Re ×1; neighbours 6 O at 1.98–2.04 Å
W ×2; neighbours 6 O at 1.77–2.19 Å
O ×2; neighbours 1 W at 1.79 Å, 1 Re at 1.98 Å
O ×2; neighbours 1 W at 1.81 Å, 1 Re at 1.98 Å
O ×2; neighbours 1 Re at 2.04 Å, 2 W at 2.05–2.07 Å
O ×2; neighbours 2 W at 1.77–2.19 Å
Volume 130.7 Å³ per formula unit, formation energy -21.07 eV per formula unit

---

YW2ReO8
Space group P2/c (No. 13), 24 atoms in the conventional cell
Cell: a = 5.079 Å, b = 5.611 Å, c = 10.712 Å, β = 114.51 °
Y ×2; neighbours 6 O at 2.18–2.26 Å
Re ×2; neighbours 6 O at 1.99–2.04 Å
W ×4; neighbours 6 O at 1.90–2.08 Å, 1 W at 2.69 Å
O ×4; neighbours 1 W at 1.97 Å, 1 Re at 2.01 Å, 1 Y at 2.26 Å
O ×4; neighbours 1 Re at 1.99 Å, 2 W at 2.01–2.05 Å
O ×4; neighbours 1 W at 1.90 Å, 1 Re at 2.04 Å, 1 Y at 2.24 Å
O ×4; neighbours 2 W at 1.92–2.08 Å, 1 Y at 2.18 Å
Volume 138.9 Å³ per formula unit, formation energy -27.09 eV per formula unit

---

YW2ReO8
Space group P-1 (No. 2), 12 atoms in the conventional cell
Cell: a = 5.150 Å, b = 5.541 Å, c = 6.162 Å, α = 115.82 °, β = 106.33 °, γ = 96.43 °
Y ×1; neighbours 8 O at 2.23–2.62 Å
Re ×1; neighbours 4 O at 2.03 Å
W ×2; neighbours 6 O at 1.79–2.14 Å
O ×2; neighbours 1 W at 1.79 Å, 1 Y at 2.30 Å
O ×2; neighbours 1 W at 1.94 Å, 1 Re at 2.03 Å, 1 Y at 2.43 Å
O ×2; neighbours 2 W at 2.02–2.14 Å, 1 Re at 2.03 Å, 1 Y at 2.62 Å
O ×2; neighbours 2 W at 2.00 Å, 1 Y at 2.23 Å
Volume 146.2 Å³ per formula unit, formation energy -25.24 eV per formula unit

---

Y7ReO14
Space group Pnnm (No. 58), 44 atoms in the conventional cell
Cell: a = 7.519 Å, b = 10.536 Å, c = 7.463 Å
Y ×2; neighbours 8 O at 2.46–2.52 Å
Y ×2; neighbours 6 O at 2.23–2.25 Å
Y ×8; neighbours 7 O at 2.21–2.66 Å
Y ×2; neighbours 8 O at 2.21–2.71 Å
Re ×2; neighbours 6 O at 1.84–1.89 Å
O ×4; neighbours 4 Y at 2.21–2.46 Å
O ×8; neighbours 4 Y at 2.22–2.46 Å
O ×4; neighbours 1 Re at 1.89 Å, 3 Y at 2.25–2.37 Å
O ×4; neighbours 4 Y at 2.21–2.52 Å
O ×8; neighbours 1 Re at 1.84 Å, 3 Y at 2.29–2.71 Å
Volume 295.6 Å³ per formula unit, formation energy -76.59 eV per formula unit

---

Y3ReO8
Space group P2_1/c (No. 14), 48 atoms in the conventional cell
Cell: a = 7.187 Å, b = 5.957 Å, c = 14.344 Å, β = 111.50 °
Y ×4; neighbours 8 O at 2.17–2.55 Å
Y ×4; neighbours 9 O at 2.29–3.15 Å
Y ×4; neighbours 9 O at 2.22–3.04 Å
Re ×4; neighbours 6 O at 1.78–1.96 Å
O ×4; neighbours 1 Re at 1.78 Å, 3 Y at 2.53–3.04 Å
O ×4; neighbours 1 Re at 1.88 Å, 3 Y at 2.48–2.56 Å
O ×4; neighbours 1 Re at 1.96 Å, 4 Y at 2.31–3.15 Å
O ×4; neighbours 1 Re at 1.83 Å, 2 Y at 2.23–2.27 Å
O ×4; neighbours 4 Y at 2.22–2.37 Å
O ×4; neighbours 4 Y at 2.17–2.36 Å
O ×4; neighbours 1 Re at 1.87 Å, 3 Y at 2.37–2.51 Å
O ×4; neighbours 1 Re at 1.89 Å, 3 Y at 2.36–2.53 Å
Volume 142.8 Å³ per formula unit, formation energy -37.65 eV per formula unit

---

Y7ReO14
Space group R-3m (No. 166), 66 atoms in the conventional cell
Cell: a = 7.420 Å, c = 18.809 Å
Y ×9; neighbours 8 O at 2.21–2.67 Å
Y ×9; neighbours 6 O at 2.23 Å
Y ×3; neighbours 8 O at 2.45–2.57 Å
Re ×3; neighbours 6 O at 1.85 Å
O ×6; neighbours 4 Y at 2.21–2.57 Å
O ×18; neighbours 4 Y at 2.23–2.45 Å
O ×18; neighbours 1 Re at 1.85 Å, 3 Y at 2.23–2.67 Å
Volume 298.9 Å³ per formula unit, formation energy -75.34 eV per formula unit

Crystal structures (±0.7 kcal/mol per atom)

YbReO3
Space group Pm-3m (No. 221), 5 atoms in the conventional cell
Cell: a = 3.923 Å
Yb ×1 at 0.5000 0.5000 0.5000; neighbours 12 O at 2.77 Å
Re ×1 at 0.0000 0.0000 0.0000; neighbours 6 O at 1.96 Å
O ×3 at 0.0000 0.0000 0.5000; neighbours 2 Re at 1.96 Å, 4 Yb at 2.77 Å
Volume 60.4 Å³ per formula unit, formation energy -240 kcal/mol

---

ZnRe2O8
Space group P-3m1 (No. 164), 11 atoms in the conventional cell
Cell: a = 5.738 Å, c = 6.140 Å
Zn ×1 at 0.0000 0.0000 0.0000; neighbours 6 O at 2.05 Å
Re ×2 at 0.3333 0.6667 0.2853; neighbours 4 O at 1.71–1.73 Å
O ×2 at 0.6667 0.3333 0.4358; neighbours 1 Re at 1.71 Å
O ×6 at 0.8310 0.1690 0.8072; neighbours 1 Re at 1.73 Å, 1 Zn at 2.05 Å
Volume 175.1 Å³ per formula unit, formation energy -413 kcal/mol